Relaxed crystal structure (calculated, ±3 kJ/mol per atom)

### Eu2PCl
Space group P4/mmm (No. 123), 4 atoms in the conventional cell
Cell: a = 4.270 Å, c = 5.908 Å
Eu ×1 at 0.5000 0.5000 0.0000; neighbours 2 P at 2.95 Å, 4 Cl at 3.02 Å
Eu ×1 at 0.0000 0.0000 0.5000; neighbours 2 Cl at 2.95 Å, 4 P at 3.02 Å
P ×1 at 0.5000 0.5000 0.5000; neighbours 6 Eu at 2.95–3.02 Å
Cl ×1 at 0.0000 0.0000 0.0000; neighbours 6 Eu at 2.95–3.02 Å
Volume 107.7 Å³ per formula unit, formation energy -720 kJ/mol
Same arrangement of atoms: MgCdS2, MgCrS2, NaNdS2, CeGdN2

---

Mixtures of solids and their lowest-energy products at 0 K

EuCl2 + In: no products of lower energy found
EuF3 + NbF5: no products of lower energy found
ThI4 + 4 Li -> Th + 4 LiI   -100 ± 4 kcal/mol
2 AlN + 3 Nd -> NdAl2 + 2 NdN   -35 ± 14 kcal/mol
Al2Se3 + USe3: no products of lower energy found
HgF2 + CaF2: no products of lower energy found
2 Cr2O3 + 3 Th -> 4 Cr + 3 ThO2   -343 ± 6 kcal/mol
Tb2O3 + Hf: no products of lower energy found

---

EuCl2 + Ca: no products of lower energy found
3 PbCl2 + 2 Y ⟶ 3 Pb + 2 YCl3   −960 ± 20 kJ/mol

---

EuCl2 + LiCl: no products of lower energy found
AlF3 + Tc: no products of lower energy found
Er2Te3 + Ni: no products of lower energy found
CeBr3 + Ti: no products of lower energy found
3 Hg2Br2 + 2 Ga → 6 Hg + 2 GaBr3   −42 ± 6 kcal/mol
MoTe2 + 4 Na → Mo + 2 Na2Te   −130 ± 6 kcal/mol
LaCl3 + SrCl2: no products of lower energy found
Tb2O3 + ThO2: no products of lower energy found

---

EuCl2 + Ce: no products of lower energy found
ErI3 + Cr: no products of lower energy found
PrCl3 + Rh: no products of lower energy found
BaS + Sc2S3: no products of lower energy found

---

EuCl3 + ScCl3: no products of lower energy found
Mg3N2 + AcN: no products of lower energy found
BCl3 + Ag: no products of lower energy found
NiCl2 + TbCl3: no products of lower energy found
TcI4 + TlI: no products of lower energy found
NdN + AlN: no products of lower energy found

---

EuCl2 + MoCl6 → EuCl3 + MoCl5
Formation energies (kJ/mol): EuCl2 -825.5; MoCl6 -522.4; EuCl3 -928.4; MoCl5 -509.5.
ΔE = 1×(-928.4) + 1×(-509.5) − 1×(-825.5) − 1×(-522.4) ≈ -90 ± 7 kJ/mol

Ho2O3 + Gd: no products of lower energy found

SrCl2 + LuCl3: no products of lower energy found

Na2Te + Sn: no products of lower energy found

ReF7 + XeF4: no products of lower energy found

3 CuCl2 + U → Cu + 2 CuCl + UCl4
Formation energies (kJ/mol): CuCl2 -218.35; U 0.00; Cu 0.00; CuCl -135.98; UCl4 -1032.50.
ΔE = 1×(0.00) + 2×(-135.98) + 1×(-1032.50) − 3×(-218.35) − 1×(0.00) ≈ -649 ± 19 kJ/mol

---

Median bond lengths in relaxed crystals

Eu(III)–Cl: neighbours 6; average length, median 2.65 Å; average length, middle 80% 2.64–2.67 Å; crystals 16; example Rb2AgEuCl6. Eu(III)–Cl: neighbours 7; average length, median 2.75 Å; average length, middle 80% 2.71–2.75 Å; crystals 6; example Rb2EuCl5.